# Crystal structures (calculated, ±0.05 eV/atom)

EuCuGe
Space group Pnma (No. 62), 36 atoms in the conventional cell
Cell: a = 21.918 Å, b = 4.435 Å, c = 7.499 Å
Eu ×4 at 0.9980 0.7500 0.7114
Eu ×4 at 0.1664 0.2500 0.2030
Eu ×4 at 0.1667 0.7500 0.7953
Cu ×4 at 0.0972 0.2500 0.5847
Cu ×4 at 0.2356 0.2500 0.5851
Cu ×4 at 0.0633 0.7500 0.0808
Ge ×4 at 0.2285 0.7500 0.4168
Ge ×4 at 0.0673 0.2500 0.9088
Ge ×4 at 0.1038 0.7500 0.4146
Volume 60.7 Å³ per formula unit, formation energy -0.515 eV/atom

---

EuCu2Ge2
Space group I4/mmm (No. 139), 10 atoms in the conventional cell
Cell: a = 4.169 Å, c = 10.145 Å
Eu ×2 at 0.0000 0.0000 0.0000
Cu ×4 at 0.0000 0.5000 0.7500
Ge ×4 at 0.0000 0.0000 0.6235
Volume 88.2 Å³ per formula unit, formation energy -0.472 eV/atom

---

CuEu2Ge4O12
Space group P-1 (No. 2), 19 atoms in the conventional cell
Cell: a = 4.887 Å, b = 7.284 Å, c = 8.024 Å, α = 66.19 °, β = 86.88 °, γ = 77.26 °
Eu ×2 at 0.0477 0.7689 0.4528
Cu ×1 at 0.0000 0.0000 0.0000
Ge ×2 at 0.5780 0.6165 0.2017
Ge ×2 at 0.4595 0.1707 0.2183
O ×2 at 0.2514 0.7722 0.1880
O ×2 at 0.2646 0.3030 0.0094
O ×2 at 0.2215 0.4206 0.6123
O ×2 at 0.2474 0.0013 0.7998
O ×2 at 0.5778 0.3491 0.2795
O ×2 at 0.2305 0.0665 0.3841
Volume 254.7 Å³ per formula unit, formation energy -2.302 eV/atom

---

Eu2Cu4Si3Ge
Space group P4mm (No. 99), 10 atoms in the conventional cell
Cell: a = 4.090 Å, c = 9.953 Å
Eu ×1 at 0.5000 0.5000 0.9981
Eu ×1 at 0.0000 0.0000 0.5012
Cu ×2 at 0.5000 0.0000 0.2552
Cu ×2 at 0.0000 0.5000 0.7480
Si ×1 at 0.5000 0.5000 0.6199
Si ×1 at 0.5000 0.5000 0.3813
Si ×1 at 0.0000 0.0000 0.8740
Ge ×1 at 0.0000 0.0000 0.1189
Volume 166.5 Å³ per formula unit, formation energy -0.444 eV/atom

---

EuCuIn4
Space group Cmcm (No. 63), 24 atoms in the conventional cell
Cell: a = 4.458 Å, b = 16.836 Å, c = 7.307 Å
Eu ×4 at 0.5000 0.6200 0.2500
In ×4 at 0.0000 0.5000 0.5000
In ×4 at 0.0000 0.9281 0.2500
In ×8 at 0.5000 0.8150 0.4508
Cu ×4 at 0.0000 0.7724 0.2500
Volume 137.1 Å³ per formula unit, formation energy -0.382 eV/atom

---

KCuEu2S6
Space group Fddd (No. 70), 160 atoms in the conventional cell, origin choice 2
Cell: a = 8.064 Å, b = 10.685 Å, c = 41.918 Å
K ×16 at 0.6250 0.3732 0.1250
Eu ×16 at 0.6250 0.6250 0.2149
Eu ×16 at 0.3750 0.8750 0.9670
Cu ×16 at 0.3750 0.8750 0.2093
S ×32 at 0.6299 0.8752 0.0127
S ×32 at 0.3789 0.7202 0.1693
S ×32 at 0.1189 0.7757 0.3228
Volume 225.7 Å³ per formula unit, formation energy -1.347 eV/atom

---

MgCuEu2O4
Space group Cm (No. 8), 16 atoms in the conventional cell
Cell: a = 14.433 Å, b = 3.642 Å, c = 4.532 Å, β = 90.20 °
Eu ×2 at 0.6671 0.0000 0.3729
Eu ×2 at 0.8116 0.5000 0.8746
Mg ×2 at 0.9639 0.5000 0.3771
Cu ×2 at 0.9968 0.0000 0.8769
O ×2 at 0.8223 0.5000 0.3746
O ×2 at 0.7246 0.0000 0.8735
O ×2 at 0.5462 0.5000 0.3754
O ×2 at 0.9670 0.5000 0.8750
Volume 119.1 Å³ per formula unit, formation energy -2.464 eV/atom

---

Sr2Cu2EuNbO8
Space group Ima2 (No. 46), 56 atoms in the conventional cell
Cell: a = 23.153 Å, b = 5.451 Å, c = 5.455 Å
Sr ×8 at 0.8497 0.0014 0.2435
Eu ×4 at 0.0000 0.5000 0.7509
Nb ×4 at 0.7500 0.9951 0.7333
Cu ×8 at 0.9291 0.9999 0.7502
O ×4 at 0.7500 0.8179 0.0709
O ×4 at 0.2500 0.8193 0.4347
O ×8 at 0.9362 0.7477 0.9984
O ×8 at 0.0635 0.7520 0.0027
O ×8 at 0.8335 0.4977 0.2602
Volume 172.1 Å³ per formula unit, formation energy -2.583 eV/atom